# Relaxed crystal structures (calculated, ±0.07 eV/atom)

### CaH4Se2O7
Space group P-1 (No. 2), 28 atoms in the conventional cell
Cell: a = 6.698 Å, b = 6.923 Å, c = 7.338 Å, α = 71.83 °, β = 89.82 °, γ = 88.46 °
Ca ×2 at 0.1202 0.7720 0.9267
H ×2 at 0.5307 0.7615 0.7389
H ×2 at 0.0125 0.5460 0.6529
H ×2 at 0.7016 0.7883 0.4825
H ×2 at 0.6671 0.5695 0.6116
Se ×2 at 0.6559 0.7477 0.0392
Se ×2 at 0.1371 0.8204 0.4012
O ×2 at 0.7905 0.9558 0.9566
O ×2 at 0.8080 0.5846 0.9799
O ×2 at 0.4718 0.7895 0.8567
O ×2 at 0.0928 0.0781 0.6504
O ×2 at 0.1459 0.6438 0.2867
O ×2 at 0.1068 0.6586 0.6405
O ×2 at 0.5993 0.7020 0.5603
Volume 161.6 Å³ per formula unit, formation energy -1.438 eV/atom

---

### Ca6H2Si6O19
Space group P-1 (No. 2), 33 atoms in the conventional cell
Cell: a = 7.001 Å, b = 7.345 Å, c = 8.684 Å, α = 102.20 °, β = 90.41 °, γ = 90.05 °
Ca ×2 at 0.6594 0.8389 0.8671
Ca ×1 at 0.5000 0.0000 0.5000
Ca ×1 at 0.5000 0.5000 0.5000
Ca ×2 at 0.6562 0.3433 0.8589
Si ×2 at 0.9449 0.0452 0.6824
Si ×2 at 0.2302 0.3626 0.7878
Si ×2 at 0.2317 0.7825 0.7889
H ×2 at 0.8613 0.5492 0.6863
O ×2 at 0.7249 0.5528 0.7006
O ×2 at 0.7203 0.0496 0.7037
O ×2 at 0.3317 0.8602 0.9578
O ×2 at 0.3301 0.3675 0.9562
O ×2 at 0.0272 0.2471 0.7709
O ×2 at 0.0289 0.8906 0.7731
O ×2 at 0.3822 0.7903 0.6529
O ×2 at 0.3828 0.2872 0.6530
O ×2 at 0.1545 0.5703 0.7793
O ×1 at 0.0000 0.0000 0.5000
Volume 436.5 Å³ per formula unit, formation energy -3.201 eV/atom

---

### Ca3H6Si2O10
Space group Cc (No. 9), 84 atoms in the conventional cell
Cell: a = 16.197 Å, b = 5.611 Å, c = 11.598 Å, β = 126.34 °
Ca ×4 at 0.8483 0.7125 0.7937
Ca ×4 at 0.6633 0.1984 0.7139
Ca ×4 at 0.2826 0.7191 0.5354
Si ×4 at 0.6390 0.6960 0.5036
Si ×4 at 0.3867 0.2676 0.5032
H ×4 at 0.4863 0.3478 0.7353
H ×4 at 0.5143 0.5251 0.5019
H ×4 at 0.4622 0.8010 0.8705
H ×4 at 0.4900 0.8711 0.7667
H ×4 at 0.6016 0.6192 0.7977
H ×4 at 0.5693 0.7654 0.6638
O ×4 at 0.6074 0.3447 0.8448
O ×4 at 0.4098 0.3456 0.6596
O ×4 at 0.4950 0.2672 0.5254
O ×4 at 0.5290 0.6952 0.4895
O ×4 at 0.8141 0.0166 0.8979
O ×4 at 0.8276 0.4822 0.9431
O ×4 at 0.7085 0.4767 0.6093
O ×4 at 0.6990 0.9396 0.5832
O ×4 at 0.4317 0.8602 0.7710
O ×4 at 0.6000 0.7869 0.7659
Volume 212.3 Å³ per formula unit, formation energy -2.449 eV/atom

---

### CaH2SiO4
Space group P1 (No. 1), 32 atoms in the conventional cell
Cell: a = 2.988 Å, b = 10.186 Å, c = 10.451 Å, α = 90.64 °, β = 90.33 °, γ = 90.84 °
Ca ×1 at 0.0783 0.6813 0.4327
Ca ×1 at 0.7299 0.3522 0.6110
Ca ×1 at 0.1521 0.1434 0.0759
Ca ×1 at 0.7427 0.8377 0.9283
Si ×1 at 0.6273 0.9374 0.2726
Si ×1 at 0.2281 0.0691 0.7365
Si ×1 at 0.6685 0.4113 0.1994
Si ×1 at 0.2376 0.5616 0.7850
H ×1 at 0.5001 0.2541 0.8618
H ×1 at 0.3563 0.7375 0.1574
H ×1 at 0.4583 0.7554 0.6657
H ×1 at 0.9992 0.2550 0.3675
H ×1 at 0.1993 0.6269 0.0623
H ×1 at 0.7188 0.3682 0.9343
H ×1 at 0.1623 0.1429 0.4449
H ×1 at 0.6624 0.8729 0.5921
O ×1 at 0.6404 0.9786 0.1249
O ×1 at 0.5555 0.5051 0.4555
O ×1 at 0.5934 0.7836 0.2995
O ×1 at 0.2432 0.2254 0.7220
O ×1 at 0.6684 0.2574 0.2140
O ×1 at 0.2503 0.7228 0.7981
O ×1 at 0.1301 0.9946 0.3335
O ×1 at 0.7271 0.0198 0.6696
O ×1 at 0.1731 0.4550 0.1348
O ×1 at 0.7415 0.5228 0.8691
O ×1 at 0.2471 0.7211 0.0691
O ×1 at 0.6441 0.2741 0.9455
O ×1 at 0.1194 0.2370 0.4528
O ×1 at 0.5705 0.7814 0.5777
O ×1 at 0.2320 0.0120 0.8785
O ×1 at 0.7696 0.5024 0.3283
Volume 79.5 Å³ per formula unit, formation energy -2.209 eV/atom

---

### CaH2SiO4
Space group Fdd2 (No. 43), 128 atoms in the conventional cell
Cell: a = 11.037 Å, b = 19.770 Å, c = 5.978 Å
Ca ×16 at 0.9103 0.6742 0.2511
Si ×16 at 0.9102 0.5662 0.7535
H ×16 at 0.5467 0.9706 0.1766
H ×16 at 0.7520 0.5664 0.5208
O ×8 at 0.0000 0.0000 0.2519
O ×16 at 0.8783 0.5877 0.0029
O ×16 at 0.9665 0.6234 0.5964
O ×16 at 0.7832 0.5354 0.6404
O ×8 at 0.5000 0.5000 0.7782
Volume 81.5 Å³ per formula unit, formation energy -2.553 eV/atom

---

### Ca6H2Si3O13
Space group P-1 (No. 2), 48 atoms in the conventional cell
Cell: a = 6.800 Å, b = 6.909 Å, c = 12.821 Å, α = 90.96 °, β = 97.67 °, γ = 98.19 °
Ca ×2 at 0.6846 0.8119 0.1252
Ca ×2 at 0.8095 0.7959 0.5126
Ca ×2 at 0.4363 0.9649 0.6768
Ca ×2 at 0.1082 0.5272 0.7099
Ca ×2 at 0.9217 0.8030 0.8990
Ca ×2 at 0.4052 0.5231 0.2958
Si ×2 at 0.3869 0.7108 0.9022
Si ×2 at 0.2845 0.6992 0.4910
Si ×2 at 0.8101 0.2822 0.8842
H ×2 at 0.1957 0.0311 0.2721
H ×2 at 0.0654 0.1135 0.6754
O ×2 at 0.7443 0.1552 0.1774
O ×2 at 0.8352 0.4860 0.5827
O ×2 at 0.8862 0.4867 0.8312
O ×2 at 0.3580 0.6285 0.6090
O ×2 at 0.6163 0.1826 0.8043
O ×2 at 0.7651 0.8361 0.7006
O ×2 at 0.6158 0.4905 0.1643
O ×2 at 0.2516 0.6659 0.9996
O ×2 at 0.8108 0.7969 0.3154
O ×2 at 0.8457 0.1289 0.4868
O ×2 at 0.5220 0.2173 0.5658
O ×2 at 0.6095 0.8101 0.9475
O ×2 at 0.0145 0.8534 0.0907
Volume 295.3 Å³ per formula unit, formation energy -3.164 eV/atom

---

### CaU2H12Si2O17
Space group P2_1 (No. 4), 68 atoms in the conventional cell
Cell: a = 6.649 Å, b = 6.981 Å, c = 15.831 Å, β = 97.99 °
Ca ×2 at 0.2698 0.1823 0.2681
U ×2 at 0.1354 0.2903 0.5062
U ×2 at 0.8666 0.7220 0.9953
Si ×2 at 0.3422 0.7892 0.5362
Si ×2 at 0.6572 0.2235 0.9679
H ×2 at 0.3512 0.8515 0.6754
H ×2 at 0.4710 0.8507 0.1589
H ×2 at 0.4264 0.8440 0.3774
H ×2 at 0.2873 0.7505 0.3023
H ×2 at 0.9594 0.0295 0.7673
H ×2 at 0.2359 0.5812 0.1930
H ×2 at 0.4686 0.6590 0.8719
H ×2 at 0.3161 0.6040 0.7904
H ×2 at 0.9214 0.9445 0.2930
H ×2 at 0.9344 0.9257 0.1960
H ×2 at 0.7801 0.6184 0.2982
H ×2 at 0.6722 0.5674 0.2085
O ×2 at 0.1421 0.3009 0.6218
O ×2 at 0.8587 0.7036 0.8803
O ×2 at 0.1236 0.2734 0.3909
O ×2 at 0.8819 0.7431 0.1103
O ×2 at 0.1845 0.9672 0.5191
O ×2 at 0.8133 0.0442 0.9822
O ×2 at 0.1842 0.6148 0.5094
O ×2 at 0.8152 0.3974 0.9954
O ×2 at 0.5280 0.7927 0.4819
O ×2 at 0.4734 0.2160 0.0233
O ×2 at 0.4341 0.7827 0.6387
O ×2 at 0.5753 0.2267 0.8644
O ×2 at 0.3516 0.8709 0.3209
O ×2 at 0.1884 0.5239 0.2426
O ×2 at 0.5402 0.1104 0.1870
O ×2 at 0.9445 0.0176 0.2427
O ×2 at 0.7609 0.5148 0.2567
Volume 363.8 Å³ per formula unit, formation energy -2.157 eV/atom

---

### CaVH12Si4O11
Space group P1 (No. 1), 116 atoms in the conventional cell
Cell: a = 9.734 Å, b = 9.789 Å, c = 13.614 Å, α = 90.01 °, β = 90.00 °, γ = 90.01 °
Ca: neighbours 4 O at 2.27 Å
V: neighbours 5 O at 1.58–2.02 Å
Si: neighbours 4 O at 1.60–1.63 Å
H: neighbours 0 to 1 H at 0.74 Å
O: neighbours 0 to 2 Si at 1.60–1.63 Å, 0 to 1 V at 1.58–2.02 Å, 0 to 1 Ca at 2.27 Å
Volume 324.3 Å³ per formula unit, formation energy -1.804 eV/atom